Crystal structures (calculated, ±0.05 eV/atom)

Na2GaNbSiP2O12
Space group Cc (No. 9), 228 atoms in the conventional cell
Cell: a = 15.003 Å, b = 8.693 Å, c = 21.721 Å, β = 90.47 °
Na ×4 at 0.8190 0.8161 0.7609
Na ×4 at 0.1534 0.8026 0.4114
Na ×4 at 0.8505 0.8291 0.0799
Na ×4 at 0.0026 0.9831 0.5051
Na ×4 at 0.8340 0.4969 0.1721
Na ×4 at 0.1620 0.5413 0.8385
Nb ×4 at 0.9992 0.9978 0.3549
Nb ×4 at 0.8366 0.4996 0.0225
Nb ×4 at 0.1672 0.4905 0.6887
Ga ×4 at 0.0016 0.9980 0.6456
Ga ×4 at 0.8264 0.4998 0.3134
Ga ×4 at 0.1706 0.5012 0.9801
Si ×4 at 0.6450 0.6413 0.7498
Si ×4 at 0.8305 0.2037 0.4166
Si ×4 at 0.3152 0.6434 0.0851
P ×4 at 0.8564 0.1596 0.7443
P ×4 at 0.9992 0.7140 0.7490
P ×4 at 0.6883 0.6465 0.4153
P ×4 at 0.9778 0.6350 0.4140
P ×4 at 0.0250 0.6494 0.0798
P ×4 at 0.1632 0.2118 0.0790
O ×4 at 0.9010 0.1259 0.6839
O ×4 at 0.9764 0.8203 0.6965
O ×4 at 0.5890 0.5833 0.6934
O ×4 at 0.0928 0.8887 0.3150
O ×4 at 0.0146 0.1853 0.3083
O ×4 at 0.4086 0.4228 0.2983
O ×4 at 0.7354 0.6194 0.3554
O ×4 at 0.8145 0.3140 0.3587
O ×4 at 0.9250 0.5793 0.3601
O ×4 at 0.9260 0.3973 0.9748
O ×4 at 0.8464 0.6934 0.9795
O ×4 at 0.7408 0.4332 0.9687
O ×4 at 0.0741 0.5941 0.0247
O ×4 at 0.1518 0.2909 0.0171
O ×4 at 0.2627 0.5534 0.0330
O ×4 at 0.2601 0.3817 0.6506
O ×4 at 0.1793 0.6680 0.6308
O ×4 at 0.0715 0.4095 0.6399
O ×4 at 0.4121 0.4313 0.5890
O ×4 at 0.0854 0.8914 0.5908
O ×4 at 0.0123 0.1785 0.5815
O ×4 at 0.5976 0.5594 0.4165
O ×4 at 0.9198 0.0973 0.4102
O ×4 at 0.9870 0.8138 0.4124
O ×4 at 0.7454 0.4205 0.2521
O ×4 at 0.9208 0.3914 0.2583
O ×4 at 0.8472 0.6711 0.2547
O ×4 at 0.9302 0.5749 0.0825
O ×4 at 0.7517 0.6169 0.0795
O ×4 at 0.8195 0.3300 0.0771
O ×4 at 0.0705 0.4323 0.9169
O ×4 at 0.2441 0.4038 0.9201
O ×4 at 0.1746 0.6857 0.9266
O ×4 at 0.2642 0.5781 0.7472
O ×4 at 0.0864 0.6249 0.7411
O ×4 at 0.1545 0.3340 0.7491
Volume 236.1 Å³ per formula unit, formation energy -2.640 eV/atom

Ni2AlAs
Space group P-6m2 (No. 187), 4 atoms in the conventional cell
Cell: a = 3.623 Å, c = 4.875 Å
Al ×1 at 0.0000 0.0000 0.0000
Ni ×2 at 0.3333 0.6667 0.2551
As ×1 at 0.6667 0.3333 0.5000
Volume 55.4 Å³ per formula unit, formation energy -0.374 eV/atom

Sr5ZrTi4O15
Space group C2 (No. 5), 50 atoms in the conventional cell
Cell: a = 5.588 Å, b = 5.614 Å, c = 19.646 Å, β = 90.07 °
Sr ×4 at 0.5002 0.0087 0.6102
Sr ×4 at 0.4990 0.0142 0.8045
Sr ×2 at 0.5000 0.0147 0.0000
Zr ×2 at 0.5000 0.4989 0.5000
Ti ×4 at 0.4989 0.5182 0.7056
Ti ×4 at 0.4993 0.5201 0.9020
O ×4 at 0.4970 0.4900 0.6083
O ×4 at 0.4988 0.4870 0.8041
O ×2 at 0.5000 0.4868 0.0000
O ×4 at 0.2515 0.2461 0.4875
O ×4 at 0.2471 0.2418 0.7053
O ×4 at 0.2471 0.2416 0.9020
O ×4 at 0.2479 0.2418 0.0979
O ×4 at 0.2488 0.2422 0.2935
Volume 308.1 Å³ per formula unit, formation energy -3.491 eV/atom